# Relaxed crystal structure (computed, ±3 kJ/mol per atom)

LiVPO5
Space group P4_2/ncm (No. 138), 32 atoms in the conventional cell, origin choice 2
Cell: a = 6.278 Å, c = 8.782 Å
Li ×4 at 0.5000 0.0000 0.0000; neighbours 6 O at 2.00–2.42 Å
V ×4 at 0.2500 0.2500 0.7080; neighbours 5 O at 1.60–1.98 Å
P ×4 at 0.2500 0.7500 0.7500; neighbours 4 O at 1.53 Å
O ×16 at 0.0529 0.7368 0.8525; neighbours 1 P at 1.53 Å, 1 V at 1.98 Å, 1 Li at 2.00 Å
O ×4 at 0.2500 0.2500 0.8906; neighbours 1 V at 1.60 Å, 2 Li at 2.42 Å
Volume 86.5 Å³ per formula unit, formation energy -2007 kJ/mol